Crystal structures of MgEr5Mo2O12 (calculated, machine-learned potential, ±7 meV/atom)

a) P1, 253.9 Å³ per formula unit, relative energy 67 meV/atom; a = 5.736 Å, b = 6.349 Å, c = 7.884 Å, α = 105.1 °, β = 97.1 °, γ = 109.6 °
   Er: 6 to 7 O at 2.16–3.18 Å
   Mg: 5 O at 1.92–2.12 Å
   Mo: 6 O at 1.97–2.17 Å, 1 Mo at 2.43 Å
   O: 0 to 2 Mo at 1.97–2.17 Å, 2 to 4 Er at 2.16–3.18 Å, 0 to 1 Mg at 1.92–2.12 Å
b) C2/m, 247.3 Å³ per formula unit, relative energy 0 meV/atom; a = 12.183 Å, b = 5.791 Å, c = 7.338 Å, β = 107.1 °
   Er: 6 to 7 O at 2.13–2.46 Å
   Mg: 6 O at 2.12–2.18 Å
   Mo: 6 O at 1.97–2.25 Å, 1 Mo at 2.42 Å
   O: 0 to 2 Mo at 1.97–2.25 Å, 1 to 4 Er at 2.13–2.46 Å, 0 to 1 Mg at 2.12–2.18 Å